## Relaxed crystal structures (calculated, machine-learned potential, ±0.07 eV/atom)

### SrPt6P2
Space group Pa-3 (No. 205), 36 atoms in the conventional cell
Cell: a = 8.453 Å
Sr ×4 at 0.0000 0.0000 0.5000; neighbours 18 Pt at 3.25–4.02 Å, 6 P at 3.47 Å
P ×8 at 0.3058 0.8058 0.6942; neighbours 6 Pt at 2.32–2.35 Å, 3 Sr at 3.47 Å
Pt ×24 at 0.9216 0.3430 0.6557; neighbours 2 P at 2.32–2.35 Å, 8 Pt at 2.80–3.39 Å, 3 Sr at 3.25–4.02 Å
Volume 151.0 Å³ per formula unit, formation energy -0.610 eV/atom

### TmPtP
Space group P-6m2 (No. 187), 3 atoms in the conventional cell
Cell: a = 4.083 Å, c = 3.763 Å
Tm ×1 at 0.0000 0.0000 0.5000; neighbours 6 Pt at 3.02 Å, 6 P at 3.02 Å, 8 Tm at 3.76–4.08 Å
P ×1 at 0.6667 0.3333 0.0000; neighbours 3 Pt at 2.36 Å, 6 Tm at 3.02 Å
Pt ×1 at 0.3333 0.6667 0.0000; neighbours 3 P at 2.36 Å, 6 Tm at 3.02 Å
Volume 54.3 Å³ per formula unit, formation energy -1.385 eV/atom
Same arrangement of atoms: NdCuGe, ThAuSi, PrCuGe, LaAgSi

### Pt5ZnP
Space group P4/mmm (No. 123), 7 atoms in the conventional cell
Cell: a = 3.871 Å, c = 6.862 Å
Zn ×1 at 0.0000 0.0000 0.0000; neighbours 12 Pt at 2.74–2.78 Å
P ×1 at 0.5000 0.5000 0.5000; neighbours 8 Pt at 2.41 Å
Pt ×4 at 0.5000 0.0000 0.2905; neighbours 2 P at 2.41 Å, 7 Pt at 2.74–2.88 Å, 2 Zn at 2.78 Å
Pt ×1 at 0.5000 0.5000 0.0000; neighbours 4 Zn at 2.74 Å, 8 Pt at 2.78 Å
Volume 102.8 Å³ per formula unit, formation energy -0.403 eV/atom
Same arrangement of atoms: Pt5TlAs, MgPd5P, Pt5TlP, Pd5HgAs

### PuP
Space group Fm-3m (No. 225), 8 atoms in the conventional cell
Cell: a = 5.658 Å
Pu ×4 at 0.0000 0.5000 0.0000; neighbours 6 P at 2.83 Å, 12 Pu at 4.00 Å
P ×4 at 0.0000 0.0000 0.0000; neighbours 6 Pu at 2.83 Å
Volume 45.3 Å³ per formula unit, formation energy -1.542 eV/atom
Same arrangement of atoms: ThAs, MgY, TmTe, UC